# Relaxed crystal structure (computed, ±0.7 kcal/mol per atom)

Li7Mn10O24
Space group C2 (No. 5), 82 atoms in the conventional cell
Cell: a = 8.063 Å, b = 8.067 Å, c = 12.765 Å, β = 107.92 °
Li ×4 at 0.6647 0.7098 0.8294; neighbours 4 O at 1.91–1.98 Å
Li ×4 at 0.4977 0.3326 0.2485; neighbours 6 O at 2.01–2.12 Å
Li ×4 at 0.6651 0.9576 0.3316; neighbours 4 O at 1.91–1.97 Å
Li ×2 at 0.5000 0.4500 0.0000; neighbours 4 O at 1.88–1.94 Å
Mn ×4 at 0.6711 0.8378 0.5845; neighbours 6 O at 1.83–1.94 Å, 2 Mn at 2.79–2.81 Å
Mn ×4 at 0.3307 0.8303 0.9141; neighbours 6 O at 1.83–1.95 Å
Mn ×4 at 0.5831 0.0829 0.9136; neighbours 6 O at 1.82–1.99 Å
Mn ×4 at 0.0838 0.0827 0.4146; neighbours 6 O at 1.82–1.97 Å, 2 Mn at 2.79 Å
Mn ×4 at 0.2507 0.0841 0.2516; neighbours 6 O at 1.88–1.94 Å, 2 Mn at 2.80 Å
O ×4 at 0.7449 0.8513 0.7356; neighbours 2 Mn at 1.84–1.88 Å, 2 Li at 1.91–2.03 Å
O ×4 at 0.3506 0.0664 0.9233; neighbours 3 Mn at 1.91–1.99 Å, 1 Li at 1.98 Å
O ×4 at 0.4247 0.8431 0.0738; neighbours 3 Mn at 1.93 Å, 1 Li at 1.94 Å
O ×4 at 0.5234 0.0840 0.7640; neighbours 2 Mn at 1.82–1.89 Å, 2 Li at 1.92–2.02 Å
O ×4 at 0.7442 0.8165 0.2363; neighbours 2 Mn at 1.83–1.88 Å, 2 Li at 1.91–2.01 Å
O ×4 at 0.5235 0.5828 0.2643; neighbours 2 Mn at 1.83–1.89 Å, 2 Li at 1.91–2.03 Å
O ×4 at 0.3160 0.0746 0.4073; neighbours 3 Mn at 1.89–1.91 Å
O ×4 at 0.6060 0.3578 0.4219; neighbours 2 Mn at 1.82 Å, 1 Li at 2.12 Å
O ×4 at 0.1818 0.0921 0.0918; neighbours 3 Mn at 1.92–1.94 Å, 1 Li at 1.94 Å
O ×4 at 0.4258 0.8238 0.5736; neighbours 1 Li at 1.93 Å, 3 Mn at 1.93–1.95 Å
O ×4 at 0.8499 0.1007 0.4239; neighbours 3 Mn at 1.92–1.97 Å, 1 Li at 1.97 Å
O ×4 at 0.6036 0.3115 0.9191; neighbours 2 Mn at 1.85 Å, 2 Li at 1.88–2.05 Å
Volume 395.1 Å³ per formula unit, formation energy -1878 kcal/mol

---

# Relaxed crystal structures (±3 kJ/mol per atom)

Li4Mn5O10
Space group P1 (No. 1), 38 atoms in the conventional cell
Cell: a = 6.534 Å, b = 7.651 Å, c = 7.818 Å, α = 93.23 °, β = 90.82 °, γ = 114.98 °
Li ×1 at 0.6898 0.7826 0.1941
Li ×1 at 0.6138 0.4118 0.1078
Li ×1 at 0.2373 0.4905 0.2509
Li ×1 at 0.7609 0.5092 0.7529
Li ×1 at 0.3809 0.5896 0.8947
Li ×1 at 0.3102 0.2180 0.8040
Li ×1 at 0.0924 0.4183 0.5948
Li ×1 at 0.9045 0.5767 0.4041
Mn ×1 at 0.1563 0.1111 0.1532
Mn ×1 at 0.8502 0.8907 0.8405
Mn ×1 at 0.9436 0.3020 0.9613
Mn ×1 at 0.0513 0.6948 0.0470
Mn ×1 at 0.4989 0.9987 0.9968
Mn ×1 at 0.4652 0.3088 0.4538
Mn ×1 at 0.5343 0.6892 0.5463
Mn ×1 at 0.0004 0.9966 0.4968
Mn ×1 at 0.6443 0.1040 0.6478
Mn ×1 at 0.3599 0.8953 0.3507
O ×1 at 0.7616 0.6707 0.9747
O ×1 at 0.2441 0.3334 0.0275
O ×1 at 0.3691 0.7601 0.1028
O ×1 at 0.8123 0.0377 0.0429
O ×1 at 0.9397 0.4860 0.1687
O ×1 at 0.8371 0.7480 0.6301
O ×1 at 0.4791 0.1495 0.2532
O ×1 at 0.3503 0.0797 0.5745
O ×1 at 0.4184 0.4529 0.6505
O ×1 at 0.5248 0.8500 0.7471
O ×1 at 0.9464 0.1332 0.7218
O ×1 at 0.0586 0.5393 0.8563
O ×1 at 0.1885 0.9611 0.9520
O ×1 at 0.0558 0.8607 0.2612
O ×1 at 0.6271 0.2394 0.8967
O ×1 at 0.5766 0.5452 0.3505
O ×1 at 0.6517 0.9166 0.4222
O ×1 at 0.1630 0.2469 0.3669
O ×1 at 0.2505 0.6595 0.4570
O ×1 at 0.7513 0.3424 0.5458
Volume 176.7 Å³ per formula unit, formation energy -3864 kJ/mol

---

Li3Mn8O16
Space group C2 (No. 5), 54 atoms in the conventional cell
Cell: a = 8.046 Å, b = 8.334 Å, c = 8.073 Å, β = 90.32 °
Li ×2 at 0.5000 0.5075 0.5000
Li ×4 at 0.2550 0.2441 0.2474
Mn ×4 at 0.6234 0.8700 0.6245
Mn ×4 at 0.1282 0.8795 0.1262
Mn ×4 at 0.6277 0.6295 0.8767
Mn ×4 at 0.6237 0.1211 0.3719
O ×4 at 0.3879 0.0994 0.3853
O ×4 at 0.8869 0.1125 0.8887
O ×4 at 0.3884 0.8660 0.6084
O ×4 at 0.8874 0.8959 0.1133
O ×4 at 0.3613 0.1516 0.8669
O ×4 at 0.3622 0.6400 0.3589
O ×4 at 0.8587 0.8786 0.6412
O ×4 at 0.3636 0.8580 0.1381
Volume 270.6 Å³ per formula unit, formation energy -5260 kJ/mol

---

Li5MnO5
Space group C2 (No. 5), 22 atoms in the conventional cell
Cell: a = 9.334 Å, b = 3.991 Å, c = 5.572 Å, β = 110.25 °
Li ×4 at 0.6870 0.9876 0.8642
Li ×4 at 0.7089 0.9944 0.3293
Li ×2 at 0.0000 0.0046 0.5000
Mn ×2 at 0.0000 0.9357 0.0000
O ×4 at 0.6416 0.4810 0.8282
O ×2 at 0.0000 0.5139 0.0000
O ×4 at 0.6516 0.5174 0.3033
Volume 97.4 Å³ per formula unit, formation energy -2068 kJ/mol

---

LiMn7O12
Space group P1 (No. 1), 40 atoms in the conventional cell
Cell: a = 6.277 Å, b = 6.287 Å, c = 10.261 Å, α = 90.02 °, β = 90.10 °, γ = 109.53 °
Li ×1 at 0.9424 0.9224 0.0097
Li ×1 at 0.4404 0.4236 0.5086
Mn ×1 at 0.5058 0.5043 0.0006
Mn ×1 at 0.7505 0.2523 0.7491
Mn ×1 at 0.2504 0.7522 0.2493
Mn ×1 at 0.0055 0.0045 0.5006
Mn ×1 at 0.2461 0.7465 0.7498
Mn ×1 at 0.7460 0.2464 0.2498
Mn ×1 at 0.0034 0.4988 0.9999
Mn ×1 at 0.5033 0.9991 0.4999
Mn ×1 at 0.5002 0.0036 0.9990
Mn ×1 at 0.0002 0.5038 0.4991
Mn ×1 at 0.2511 0.2513 0.7522
Mn ×1 at 0.7509 0.7512 0.2523
Mn ×1 at 0.7510 0.7530 0.7483
Mn ×1 at 0.2509 0.2528 0.2482
O ×1 at 0.0299 0.3446 0.8426
O ×1 at 0.5298 0.8450 0.3426
O ×1 at 0.4124 0.2265 0.9063
O ×1 at 0.9123 0.7266 0.4065
O ×1 at 0.7878 0.6082 0.9099
O ×1 at 0.2876 0.1081 0.4099
O ×1 at 0.0665 0.9393 0.7510
O ×1 at 0.5662 0.4390 0.2514
O ×1 at 0.2542 0.7514 0.5636
O ×1 at 0.7538 0.2515 0.0636
O ×1 at 0.8449 0.5318 0.6566
O ×1 at 0.3444 0.0315 0.1565
O ×1 at 0.6620 0.9745 0.8436
O ×1 at 0.1624 0.4745 0.3439
O ×1 at 0.2483 0.7549 0.9360
O ×1 at 0.7487 0.2547 0.4360
O ×1 at 0.4377 0.5657 0.7471
O ×1 at 0.9377 0.0656 0.2468
O ×1 at 0.1074 0.2880 0.5899
O ×1 at 0.6075 0.7879 0.0899
O ×1 at 0.7257 0.9126 0.5927
O ×1 at 0.2258 0.4124 0.0927
O ×1 at 0.4746 0.1702 0.6521
O ×1 at 0.9744 0.6696 0.1523
Volume 190.8 Å³ per formula unit, formation energy -3814 kJ/mol